Lowest-energy products of mixtures of solids, 0 K (computed, from a machine-learned potential)

Er2S3 + As2S3: no products of lower energy found
2 As2O5 + 5 Th = 4 As + 5 ThO2   −1039 ± 9 kcal/mol


PuO2 + As2O5: no products of lower energy found
AlF3 + HgF2: no products of lower energy found
EuBr2 + NbBr5: no products of lower energy found
6 NbCl5 + 7 Ni = 2 Nb3Cl8 + 7 NiCl2   -556 ± 80 kJ/mol
Gd2Te3 + Ho2Te3: no products of lower energy found
InBr3 + OsBr4: no products of lower energy found


MoCl4 + 4 Na → Mo + 4 NaCl   -12.32 ± 0.18 eV
EuS + SrS: no products of lower energy found
IrBr3 + NaBr: no products of lower energy found